## Crystal structures (computed, ±0.05 eV/atom)

Ag8HgAs2O10
Space group P1 (No. 1), 42 atoms in the conventional cell
Cell: a = 6.067 Å, b = 6.127 Å, c = 21.480 Å, α = 87.72 °, β = 85.51 °, γ = 64.02 °
Ag ×1 at 0.8306 0.2792 0.2273; neighbours 3 O at 2.10–2.44 Å
Ag ×1 at 0.8965 0.6814 0.1695; neighbours 3 O at 2.14–2.51 Å
Ag ×1 at 0.8965 0.8131 0.7237; neighbours 3 O at 2.20–2.37 Å
Ag ×1 at 0.3868 0.0370 0.2049; neighbours 3 O at 2.31–2.47 Å
Ag ×1 at 0.4931 0.3851 0.6534; neighbours 2 O at 2.08–2.14 Å
Ag ×1 at 0.2718 0.0185 0.6978; neighbours 3 O at 2.20–2.50 Å
Ag ×1 at 0.5371 0.6091 0.0998; neighbours 3 O at 2.16–2.69 Å
Ag ×1 at 0.0554 0.4576 0.5946; neighbours 3 O at 2.15–2.63 Å
Ag ×1 at 0.6081 0.7811 0.8471; neighbours 3 O at 2.30–2.35 Å
Ag ×1 at 0.4948 0.2048 0.3241; neighbours 2 O at 2.06–2.08 Å
Ag ×1 at 0.8989 0.6932 0.4639; neighbours 3 O at 2.07–2.71 Å
Ag ×1 at 0.4283 0.5603 0.5042; neighbours 3 O at 2.23–2.34 Å
Ag ×1 at 0.6716 0.3009 0.9575; neighbours 4 O at 2.16–2.67 Å
Ag ×1 at 0.0496 0.1691 0.4090; neighbours 3 O at 2.14–2.48 Å
Ag ×1 at 0.1989 0.2906 0.9494; neighbours 3 O at 2.10–2.64 Å
Ag ×1 at 0.1911 0.7875 0.9462; neighbours 3 O at 2.09–2.47 Å
Hg ×1 at 0.6958 0.5747 0.3356; neighbours 5 O at 2.07–2.75 Å
Hg ×1 at 0.2970 0.4531 0.8061; neighbours 4 O at 2.02–2.73 Å
As ×1 at 0.0355 0.0295 0.0808; neighbours 4 O at 1.67–1.73 Å
As ×1 at 0.9620 0.0211 0.5714; neighbours 4 O at 1.67–1.70 Å
As ×1 at 0.0897 0.7976 0.3073; neighbours 4 O at 1.68–1.70 Å
As ×1 at 0.9391 0.1235 0.8228; neighbours 4 O at 1.69–1.72 Å
O ×1 at 0.8157 0.9147 0.3504; neighbours 1 As at 1.70 Å, 2 Ag at 2.08–2.71 Å, 1 Hg at 2.53 Å
O ×1 at 0.1721 0.4978 0.3041; neighbours 1 As at 1.68 Å, 1 Ag at 2.06 Å, 1 Hg at 2.75 Å
O ×1 at 0.8530 0.9568 0.8752; neighbours 1 As at 1.69 Å, 3 Ag at 2.31–2.60 Å
O ×1 at 0.2748 0.8781 0.3455; neighbours 1 As at 1.68 Å, 1 Ag at 2.16 Å, 1 Hg at 2.41 Å
O ×1 at 0.9121 0.3794 0.8564; neighbours 1 As at 1.69 Å, 3 Ag at 2.35–2.67 Å, 1 Hg at 2.70 Å
O ×1 at 0.2433 0.9531 0.7989; neighbours 1 As at 1.72 Å, 2 Ag at 2.20–2.30 Å
O ×1 at 0.7281 0.4992 0.4301; neighbours 1 Hg at 2.07 Å, 3 Ag at 2.07–2.23 Å
O ×1 at 0.3780 0.4657 0.8953; neighbours 1 Hg at 2.03 Å, 3 Ag at 2.09–2.16 Å
O ×1 at 0.0624 0.9037 0.2332; neighbours 1 As at 1.69 Å, 3 Ag at 2.11–2.51 Å
O ×1 at 0.7694 0.1827 0.7596; neighbours 1 As at 1.70 Å, 1 Ag at 2.20 Å, 1 Hg at 2.73 Å
O ×1 at 0.0173 0.1117 0.0029; neighbours 1 As at 1.73 Å, 3 Ag at 2.12–2.19 Å
O ×1 at 0.0643 0.8983 0.4992; neighbours 1 As at 1.70 Å, 3 Ag at 2.11–2.48 Å
O ×1 at 0.0593 0.7451 0.0830; neighbours 1 As at 1.68 Å, 2 Ag at 2.14–2.69 Å
O ×1 at 0.3034 0.0145 0.1023; neighbours 1 As at 1.69 Å, 2 Ag at 2.26–2.32 Å
O ×1 at 0.7288 0.3050 0.5695; neighbours 1 As at 1.70 Å, 3 Ag at 2.14–2.63 Å
O ×1 at 0.7779 0.2324 0.1177; neighbours 1 As at 1.67 Å, 2 Ag at 2.16–2.44 Å
O ×1 at 0.2004 0.0554 0.5981; neighbours 1 As at 1.69 Å, 2 Ag at 2.20–2.22 Å
O ×1 at 0.8679 0.8393 0.6142; neighbours 1 As at 1.67 Å, 2 Ag at 2.15–2.37 Å
O ×1 at 0.6432 0.6557 0.2411; neighbours 1 Hg at 2.09 Å, 3 Ag at 2.10–2.31 Å
O ×1 at 0.2005 0.4436 0.7188; neighbours 1 Hg at 2.02 Å, 3 Ag at 2.08–2.50 Å
Volume 357.7 Å³ per formula unit, formation energy -0.572 eV/atom

Ag16HgAs4S15
Space group C2 (No. 5), 288 atoms in the conventional cell
Cell: a = 25.971 Å, b = 14.977 Å, c = 15.544 Å, β = 90.77 °
Ag: neighbours 2 to 4 S at 2.44–2.93 Å
Hg: neighbours 4 S at 2.39–3.25 Å
As: neighbours 3 S at 2.24 Å
S: neighbours 0 to 1 As at 2.24 Å, 3 to 6 Ag at 2.44–2.93 Å, 0 to 1 Hg at 2.39–3.25 Å
Volume 755.7 Å³ per formula unit, formation energy -0.165 eV/atom

AgHgAsS3
Space group Cc (No. 9), 24 atoms in the conventional cell
Cell: a = 6.615 Å, b = 11.278 Å, c = 7.697 Å, β = 114.72 °
Ag ×4 at 0.0005 0.0228 0.2515; neighbours 4 S at 2.51–2.88 Å
Hg ×4 at 0.9687 0.6840 0.2088; neighbours 4 S at 2.45–2.72 Å
As ×4 at 0.9808 0.3524 0.2138; neighbours 3 S at 2.25–2.29 Å
S ×4 at 0.1071 0.8714 0.0646; neighbours 1 As at 2.26 Å, 2 Ag at 2.51 Å, 1 Hg at 2.72 Å
S ×4 at 0.0318 0.7856 0.5170; neighbours 1 As at 2.29 Å, 2 Hg at 2.51–2.66 Å, 1 Ag at 2.88 Å
S ×4 at 0.0703 0.4919 0.5767; neighbours 1 As at 2.25 Å, 1 Hg at 2.45 Å, 1 Ag at 2.60 Å
Volume 130.4 Å³ per formula unit, formation energy -0.211 eV/atom

Ag13As3I4O12
Space group P2_1/m (No. 11), 64 atoms in the conventional cell
Cell: a = 9.224 Å, b = 7.041 Å, c = 17.586 Å, β = 90.49 °
Ag ×2 at 0.2909 0.7500 0.8333; neighbours 3 O at 2.39 Å, 1 I at 2.77 Å
Ag ×2 at 0.9481 0.2500 0.8827; neighbours 4 O at 2.38–2.55 Å, 1 I at 3.24 Å
Ag ×4 at 0.0212 0.0333 0.7436; neighbours 3 O at 2.33–2.43 Å, 1 I at 2.70 Å
Ag ×4 at 0.6052 0.9650 0.8348; neighbours 2 O at 2.28–2.33 Å, 3 I at 2.90–3.31 Å
Ag ×4 at 0.2276 0.9855 0.9752; neighbours 3 O at 2.30–2.38 Å, 2 I at 2.83–3.51 Å
Ag ×4 at 0.3670 0.9675 0.6532; neighbours 2 O at 2.31–2.34 Å, 2 I at 2.77–2.83 Å
Ag ×2 at 0.0806 0.2500 0.5907; neighbours 4 O at 2.27–2.67 Å, 2 I at 3.52–3.55 Å
Ag ×4 at 0.7237 0.0024 0.5657; neighbours 2 O at 2.31–2.33 Å, 4 I at 3.06–3.25 Å
As ×2 at 0.3108 0.2500 0.8210; neighbours 4 O at 1.68–1.70 Å
As ×2 at 0.0679 0.7500 0.5725; neighbours 4 O at 1.68 Å
As ×2 at 0.9347 0.7500 0.8945; neighbours 4 O at 1.68 Å
I ×2 at 0.7846 0.2500 0.7187; neighbours 8 Ag at 2.70–3.55 Å
I ×2 at 0.4735 0.7500 0.9595; neighbours 7 Ag at 2.77–3.51 Å
I ×2 at 0.6046 0.7500 0.6943; neighbours 6 Ag at 2.77–3.09 Å
I ×2 at 0.4532 0.2500 0.5480; neighbours 7 Ag at 2.83–3.52 Å
O ×4 at 0.2689 0.0519 0.7708; neighbours 1 As at 1.69 Å, 3 Ag at 2.33–2.40 Å
O ×2 at 0.2047 0.2500 0.8996; neighbours 1 As at 1.70 Å, 3 Ag at 2.30–2.38 Å
O ×2 at 0.4880 0.2500 0.8433; neighbours 1 As at 1.68 Å, 2 Ag at 2.28 Å
O ×4 at 0.1242 0.9428 0.6219; neighbours 1 As at 1.69 Å, 3 Ag at 2.27–2.43 Å
O ×2 at 0.1439 0.7500 0.4853; neighbours 1 As at 1.69 Å, 3 Ag at 2.31–2.45 Å
O ×4 at 0.8303 0.9486 0.8961; neighbours 1 As at 1.70 Å, 3 Ag at 2.33–2.40 Å
O ×2 at 0.0429 0.7500 0.9722; neighbours 1 As at 1.68 Å, 3 Ag at 2.38–2.55 Å
O ×2 at 0.0341 0.7500 0.8138; neighbours 1 As at 1.70 Å, 3 Ag at 2.35–2.39 Å
O ×2 at 0.8871 0.7500 0.5601; neighbours 1 As at 1.68 Å, 3 Ag at 2.33–2.67 Å
Volume 571.0 Å³ per formula unit, formation energy -0.708 eV/atom

K2AgAs
Space group Cmcm (No. 63), 16 atoms in the conventional cell
Cell: a = 9.889 Å, b = 7.842 Å, c = 5.975 Å
K ×8 at 0.8285 0.8577 0.7500; neighbours 4 As at 3.38–3.52 Å, 9 K at 3.39–5.04 Å, 4 Ag at 3.60–3.75 Å
Ag ×4 at 0.5000 0.0000 0.0000; neighbours 2 As at 2.54 Å, 2 Ag at 2.99 Å, 8 K at 3.60–3.75 Å
As ×4 at 0.5000 0.2613 0.2500; neighbours 2 Ag at 2.54 Å, 8 K at 3.38–3.52 Å
Volume 115.9 Å³ per formula unit, formation energy -0.443 eV/atom

K3Ag3As2
Space group R-3m (No. 166), 24 atoms in the conventional cell
Cell: a = 5.934 Å, c = 21.217 Å
K ×6 at 0.3333 0.6667 0.7581; neighbours 4 As at 3.25–3.43 Å, 6 Ag at 3.54 Å, 7 K at 3.78–4.68 Å
K ×3 at 0.6667 0.3333 0.8333; neighbours 6 K at 3.78 Å, 6 As at 3.80 Å, 6 Ag at 3.93 Å
Ag ×9 at 0.5000 0.5000 0.0000; neighbours 2 As at 2.55 Å, 4 Ag at 2.97 Å, 6 K at 3.54–3.93 Å
As ×6 at 0.0000 0.0000 0.7555; neighbours 3 Ag at 2.55 Å, 7 K at 3.25–3.80 Å
Volume 215.7 Å³ per formula unit, formation energy -0.385 eV/atom

* * *

## Crystal structures (±0.05 eV per atom)

KAg3As2S5
Space group Pnma (No. 62), 88 atoms in the conventional cell
Cell: a = 19.034 Å, b = 16.768 Å, c = 6.282 Å
K ×8 at 0.5230 0.1232 0.9059
Ag ×8 at 0.6837 0.6284 0.0966
Ag ×8 at 0.7327 0.4772 0.9123
Ag ×8 at 0.8558 0.8707 0.8313
As ×4 at 0.2145 0.2500 0.5928
As ×8 at 0.4122 0.0396 0.4029
As ×4 at 0.3930 0.2500 0.4839
S ×8 at 0.3956 0.4897 0.7480
S ×8 at 0.8085 0.4066 0.1875
S ×4 at 0.1205 0.2500 0.3793
S ×4 at 0.8944 0.2500 0.6602
S ×8 at 0.9776 0.3457 0.0842
S ×8 at 0.1852 0.1436 0.7929
Volume 250.6 Å³ per formula unit, formation energy -4.38 eV per formula unit

K5Ag2As3Se9
Space group Pnma (No. 62), 76 atoms in the conventional cell
Cell: a = 12.482 Å, b = 12.478 Å, c = 13.943 Å
K ×8 at 0.4785 0.0795 0.8306
K ×4 at 0.6711 0.2500 0.5070
K ×8 at 0.8215 0.0726 0.0030
Ag ×8 at 0.7362 0.4128 0.2881
As ×4 at 0.4834 0.2500 0.1013
As ×4 at 0.0377 0.7500 0.7840
As ×4 at 0.2490 0.7500 0.2065
Se ×4 at 0.2804 0.2500 0.3261
Se ×8 at 0.5344 0.4056 0.3513
Se ×8 at 0.6224 0.8990 0.9330
Se ×4 at 0.5733 0.7500 0.3439
Se ×8 at 0.2878 0.9007 0.2994
Se ×4 at 0.3555 0.7500 0.0707
Volume 542.9 Å³ per formula unit, formation energy -13.95 eV per formula unit

K2AgAs3Se6
Space group P2_1/c (No. 14), 48 atoms in the conventional cell
Cell: a = 12.548 Å, b = 7.439 Å, c = 17.752 Å, β = 127.18 °
K ×4 at 0.4132 0.8875 0.7591
K ×4 at 0.2154 0.3675 0.3844
Ag ×4 at 0.4685 0.9985 0.5717
As ×4 at 0.7836 0.0892 0.6568
As ×4 at 0.8312 0.9401 0.8672
As ×4 at 0.8873 0.3278 0.0052
Se ×4 at 0.9574 0.2457 0.6627
Se ×4 at 0.4070 0.7260 0.4432
Se ×4 at 0.8822 0.2096 0.8126
Se ×4 at 0.6490 0.8112 0.7264
Se ×4 at 0.7158 0.0948 0.9194
Se ×4 at 0.2427 0.0861 0.5396
Volume 330.0 Å³ per formula unit, formation energy -6.34 eV per formula unit

LaAgAs2
Space group Pbcm (No. 57), 32 atoms in the conventional cell
Cell: a = 5.813 Å, b = 21.167 Å, c = 5.785 Å
La ×4 at 0.5154 0.3857 0.7500
La ×4 at 0.0167 0.1197 0.7500
Ag ×4 at 0.2353 0.7500 0.0000
Ag ×4 at 0.7321 0.7500 0.0000
As ×4 at 0.5165 0.1633 0.7500
As ×4 at 0.0157 0.3359 0.7500
As ×8 at 0.2156 0.9986 0.0315
Volume 89.0 Å³ per formula unit, formation energy -3.80 eV per formula unit

La2AgAs3
Space group Cm (No. 8), 12 atoms in the conventional cell
Cell: a = 17.500 Å, b = 4.160 Å, c = 4.220 Å, β = 92.28 °
La ×2 at 0.1487 0.0000 0.2583
La ×2 at 0.4304 0.5000 0.7934
Ag ×2 at 0.2890 0.5000 0.2858
As ×2 at 0.3808 0.0000 0.2872
As ×2 at 0.1968 0.5000 0.7652
As ×2 at 0.0536 0.5000 0.6101
Volume 153.5 Å³ per formula unit, formation energy -6.01 eV per formula unit

Li2AgAs
Space group F-43m (No. 216), 16 atoms in the conventional cell
Cell: a = 6.249 Å
Li ×4 at 0.5000 0.0000 0.5000
Li ×4 at 0.2500 0.2500 0.2500
Ag ×4 at 0.0000 0.0000 0.5000
As ×4 at 0.2500 0.2500 0.7500
Volume 61.0 Å³ per formula unit, formation energy -2.05 eV per formula unit

MgAgAs
Space group F-43m (No. 216), 12 atoms in the conventional cell
Cell: a = 6.187 Å
Mg ×4 at 0.5000 0.0000 0.5000
Ag ×4 at 0.7500 0.2500 0.2500
As ×4 at 0.0000 0.5000 0.0000
Volume 59.2 Å³ per formula unit, formation energy -0.76 eV per formula unit

NaMg4Ag3As4
Space group Pm (No. 6), 12 atoms in the conventional cell
Cell: a = 4.495 Å, b = 4.462 Å, c = 12.856 Å, β = 95.02 °
Na ×1 at 0.2315 0.0000 0.6498
Mg ×1 at 0.1139 0.0000 0.3681
Mg ×1 at 0.4955 0.5000 0.8845
Mg ×1 at 0.9888 0.0000 0.8889
Mg ×1 at 0.6117 0.5000 0.3611
Ag ×1 at 0.5512 0.5000 0.1238
Ag ×1 at 0.0480 0.0000 0.1260
Ag ×1 at 0.7445 0.5000 0.5872
As ×1 at 0.5176 0.0000 0.9999
As ×1 at 0.0854 0.5000 0.2541
As ×1 at 0.6415 0.0000 0.4788
As ×1 at 0.9704 0.5000 0.7777
Volume 256.8 Å³ per formula unit, formation energy -5.61 eV per formula unit